Relaxed crystal structures (calculated, from a machine-learned potential, ±0.03 eV per atom)

NClO3
Space group R3m (No. 160), 15 atoms in the conventional cell
Cell: a = 6.362 Å, c = 7.711 Å
N ×3 at 0.0000 0.0000 0.0703
Cl ×3 at 0.0000 0.0000 0.4909; neighbours 3 O at 1.44 Å
O ×9 at 0.7464 0.8732 0.4445; neighbours 1 Cl at 1.44 Å
Volume 90.1 Å³ per formula unit, formation energy 6.42 eV per formula unit

NClO3
Space group P2_12_12_1 (No. 19), 20 atoms in the conventional cell
Cell: a = 3.901 Å, b = 6.516 Å, c = 11.928 Å
N ×4 at 0.6483 0.4868 0.5422; neighbours 3 O at 1.19–1.45 Å
Cl ×4 at 0.7098 0.4405 0.7585; neighbours 1 O at 1.68 Å
O ×4 at 0.5051 0.4302 0.4587; neighbours 1 N at 1.20 Å
O ×4 at 0.5135 0.3757 0.6382; neighbours 1 N at 1.45 Å, 1 Cl at 1.68 Å
O ×4 at 0.6336 0.3888 0.0572; neighbours 1 N at 1.19 Å
Volume 75.8 Å³ per formula unit, formation energy -0.32 eV per formula unit

NClO3
Space group P1 (No. 1), 5 atoms in the conventional cell
Cell: a = 3.797 Å, b = 4.938 Å, c = 5.120 Å, α = 83.23 °, β = 74.74 °, γ = 72.37 °
N ×1 at 0.9478 0.8132 0.2490; neighbours 1 O at 1.13 Å
Cl ×1 at 0.0476 0.3850 0.7906; neighbours 1 O at 1.73 Å
O ×1 at 0.6661 0.8664 0.4055; neighbours 1 N at 1.13 Å
O ×1 at 0.9478 0.3566 0.4865; neighbours 1 O at 1.39 Å, 1 Cl at 1.73 Å
O ×1 at 0.1805 0.4738 0.2784; neighbours 1 O at 1.39 Å
Volume 88.2 Å³ per formula unit, formation energy 0.92 eV per formula unit

* * *

Crystal structures of FeN2Cl2 (±0.8 kcal/mol)

1) Amm2, 101.9 Å³ per formula unit, relative energy 0.2 kcal/mol
   Fe: 1 N at 1.50 Å, 4 Cl at 2.35 Å
   N: 1 Fe at 1.50 Å
   Cl: 2 Fe at 2.35 Å

2) Amm2, 102.4 Å³ per formula unit, relative energy 0.0 kcal/mol
   Fe: 1 N at 1.50 Å, 4 Cl at 2.35 Å
   N: 1 Fe at 1.50 Å
   Cl: 2 Fe at 2.35 Å